Relaxed crystal structures (calculated, ±0.03 eV/atom)

Na2Zn2TiGeO7
Space group Pbca (No. 61), 104 atoms in the conventional cell
Cell: a = 5.208 Å, b = 20.372 Å, c = 11.794 Å
Na ×8 at 0.7542 0.6748 0.1637; neighbours 7 O at 2.22–2.99 Å
Na ×8 at 0.7601 0.5030 0.6753; neighbours 7 O at 2.29–3.02 Å
Ti ×8 at 0.7891 0.8342 0.1848; neighbours 6 O at 1.90–2.08 Å
Zn ×8 at 0.2552 0.2588 0.5811; neighbours 4 O at 1.95–1.96 Å
Zn ×8 at 0.7866 0.9277 0.4196; neighbours 4 O at 1.92–1.99 Å
Ge ×8 at 0.7829 0.5887 0.4278; neighbours 4 O at 1.73–1.78 Å
O ×8 at 0.6939 0.8439 0.8474; neighbours 1 Ge at 1.73 Å, 1 Zn at 1.95 Å, 3 Na at 2.22–2.95 Å
O ×8 at 0.6526 0.5983 0.5665; neighbours 1 Ge at 1.78 Å, 1 Zn at 1.99 Å, 1 Ti at 2.08 Å, 1 Na at 2.39 Å
O ×8 at 0.6715 0.9826 0.8637; neighbours 1 Ge at 1.74 Å, 1 Zn at 1.95 Å, 3 Na at 2.29–3.02 Å
O ×8 at 0.9545 0.7141 0.8042; neighbours 2 Ti at 1.92–2.01 Å, 1 Zn at 1.96 Å, 2 Na at 2.78–2.99 Å
O ×8 at 0.5863 0.6117 0.7965; neighbours 2 Ti at 1.91–2.02 Å, 1 Zn at 1.96 Å, 2 Na at 2.79–2.81 Å
O ×8 at 0.6172 0.9158 0.5627; neighbours 1 Ge at 1.75 Å, 1 Zn at 1.92 Å, 2 Na at 2.31 Å
O ×8 at 0.8965 0.7232 0.5676; neighbours 1 Ti at 1.90 Å, 2 Zn at 1.96 Å, 1 Na at 2.48 Å
Volume 156.4 Å³ per formula unit, formation energy −2.308 eV/atom

NaVGe2O6
Space group C2/c (No. 15), 40 atoms in the conventional cell
Cell: a = 9.934 Å, b = 8.774 Å, c = 5.463 Å, β = 106.06 °
Na ×4 at 0.5000 0.3070 0.7500; neighbours 8 O at 2.38–2.69 Å
V ×4 at 0.5000 0.0919 0.2500; neighbours 6 O at 1.94–2.08 Å
Ge ×8 at 0.2118 0.0960 0.7663; neighbours 4 O at 1.72–1.76 Å
O ×8 at 0.6064 0.0848 0.6353; neighbours 1 Ge at 1.74 Å, 2 V at 2.07 Å, 1 Na at 2.38 Å
O ×8 at 0.8605 0.9813 0.0029; neighbours 2 Ge at 1.75 Å, 2 Na at 2.48–2.69 Å
O ×8 at 0.6379 0.7720 0.6792; neighbours 1 Ge at 1.72 Å, 1 V at 1.94 Å, 1 Na at 2.47 Å
Volume 114.4 Å³ per formula unit, formation energy −2.208 eV/atom

Na2ZnGeO4
Space group Pc (No. 7), 16 atoms in the conventional cell
Cell: a = 5.312 Å, b = 5.582 Å, c = 8.858 Å, β = 126.74 °
Na ×2 at 0.4878 0.3213 0.9965; neighbours 4 O at 2.24–2.30 Å
Na ×2 at 0.7408 0.8222 0.2518; neighbours 5 O at 2.30–3.04 Å
Zn ×2 at 0.0033 0.6856 0.0022; neighbours 4 O at 1.94–1.97 Å
Ge ×2 at 0.2548 0.1843 0.2494; neighbours 4 O at 1.75 Å
O ×2 at 0.6076 0.7948 0.7747; neighbours 1 Ge at 1.75 Å, 1 Zn at 1.94 Å, 2 Na at 2.24–2.30 Å
O ×2 at 0.3207 0.2950 0.4550; neighbours 1 Ge at 1.75 Å, 1 Zn at 1.97 Å, 2 Na at 2.26–2.30 Å
O ×2 at 0.9661 0.3455 0.0469; neighbours 1 Ge at 1.76 Å, 1 Zn at 1.97 Å, 2 Na at 2.30–2.32 Å
O ×2 at 0.1449 0.1184 0.7237; neighbours 1 Ge at 1.76 Å, 1 Zn at 1.96 Å, 3 Na at 2.27–3.04 Å
Volume 105.2 Å³ per formula unit, formation energy −2.040 eV/atom

Na2ZrGe2O7
Space group P-1 (No. 2), 24 atoms in the conventional cell
Cell: a = 5.617 Å, b = 6.630 Å, c = 9.110 Å, α = 70.24 °, β = 89.00 °, γ = 87.17 °
Na ×2 at 0.7693 0.6570 0.5044; neighbours 8 O at 2.41–2.93 Å
Na ×2 at 0.7262 0.9082 0.1187; neighbours 5 O at 2.31–2.49 Å
Zr ×2 at 0.7679 0.3016 0.2768; neighbours 6 O at 2.04–2.14 Å
Ge ×2 at 0.3023 0.9480 0.3354; neighbours 4 O at 1.71–1.80 Å
Ge ×2 at 0.2242 0.6462 0.1444; neighbours 4 O at 1.72–1.80 Å
O ×2 at 0.5469 0.5204 0.7532; neighbours 1 Ge at 1.72 Å, 1 Zr at 2.05 Å, 1 Na at 2.48 Å
O ×2 at 0.7154 0.0936 0.8488; neighbours 2 Ge at 1.80 Å, 2 Na at 2.35–2.49 Å
O ×2 at 0.9459 0.5903 0.2309; neighbours 1 Ge at 1.74 Å, 1 Zr at 2.12 Å, 3 Na at 2.31–2.87 Å
O ×2 at 0.7513 0.2897 0.5143; neighbours 1 Ge at 1.74 Å, 1 Zr at 2.14 Å, 3 Na at 2.41–2.93 Å
O ×2 at 0.3980 0.9949 0.6596; neighbours 1 Ge at 1.75 Å, 1 Zr at 2.11 Å, 2 Na at 2.40–2.44 Å
O ×2 at 0.9022 0.8493 0.6696; neighbours 1 Ge at 1.71 Å, 1 Zr at 2.05 Å, 1 Na at 2.42 Å
O ×2 at 0.7804 0.2978 0.0541; neighbours 1 Ge at 1.72 Å, 1 Zr at 2.04 Å, 1 Na at 2.48 Å
Volume 159.5 Å³ per formula unit, formation energy −2.504 eV/atom

* * *

Relaxed crystal structure (±0.05 eV per atom)

Na5GeP3
Space group P2_1/c (No. 14), 36 atoms in the conventional cell
Cell: a = 8.000 Å, b = 7.298 Å, c = 15.297 Å, β = 121.41 °
Na ×4; neighbours 4 P at 2.84–2.87 Å, 7 Na at 3.19–3.34 Å, 1 Ge at 3.32 Å
Na ×4; neighbours 4 P at 2.87–2.99 Å, 8 Na at 3.11–3.44 Å
Na ×4; neighbours 5 P at 2.84–3.38 Å, 8 Na at 3.11–3.82 Å, 2 Ge at 3.18–3.39 Å
Na ×4; neighbours 5 P at 3.01–3.24 Å, 8 Na at 3.23–3.98 Å, 2 Ge at 3.27–3.32 Å
Na ×4; neighbours 4 P at 2.90–3.28 Å, 8 Na at 3.19–3.98 Å, 2 Ge at 3.35–3.45 Å
Ge ×4; neighbours 4 P at 2.33–2.42 Å, 7 Na at 3.18–3.45 Å
P ×4; neighbours 1 Ge at 2.35 Å, 8 Na at 2.87–3.18 Å
P ×4; neighbours 1 Ge at 2.33 Å, 7 Na at 2.84–3.24 Å
P ×4; neighbours 2 Ge at 2.39–2.42 Å, 7 Na at 2.84–3.38 Å
Volume 190.6 Å³ per formula unit, formation energy −4.10 eV per formula unit